## Relaxed crystal structures (computed, ±0.03 eV per atom)

Sr4SeS3
Space group C2/m (No. 12), 16 atoms in the conventional cell
Cell: a = 14.186 Å, b = 4.277 Å, c = 7.413 Å, β = 100.05 °
Sr ×4 at 0.8745 0.5000 0.1197; neighbours 5 S at 2.99–3.02 Å, 1 Se at 3.06 Å
Sr ×4 at 0.8714 0.0000 0.6290; neighbours 4 S at 3.00–3.03 Å, 2 Se at 3.07 Å
Se ×2 at 0.5000 0.0000 0.5000; neighbours 6 Sr at 3.06 Å
S ×4 at 0.7513 0.0000 0.2490; neighbours 6 Sr at 2.99–3.03 Å
S ×2 at 0.0000 0.0000 0.0000; neighbours 6 Sr at 3.01 Å
Volume 221.4 Å³ per formula unit, formation energy −19.63 eV per formula unit

---

Mn2FeSe3
Space group P-3m1 (No. 164), 6 atoms in the conventional cell
Cell: a = 3.813 Å, c = 9.332 Å
Mn ×2 at 0.3333 0.6667 0.1695; neighbours 6 Se at 2.71 Å
Fe ×1 at 0.0000 0.0000 0.5000; neighbours 6 Se at 2.66 Å
Se ×2 at 0.3333 0.6667 0.6608; neighbours 3 Fe at 2.66 Å, 3 Mn at 2.71 Å
Se ×1 at 0.0000 0.0000 0.0000; neighbours 6 Mn at 2.71 Å
Volume 117.5 Å³ per formula unit, formation energy −4.28 eV per formula unit
Same arrangement of atoms: LiHo2O3, In3SbTe2, K3I2Br, Ce2ThS3

---

MgV4O8
Space group P1 (No. 1), 13 atoms in the conventional cell
Cell: a = 2.971 Å, b = 4.980 Å, c = 10.817 Å, α = 91.37 °, β = 90.07 °, γ = 106.09 °
Mg ×1 at 0.7089 0.4288 0.2475; neighbours 4 O at 1.91–1.93 Å
V ×1 at 0.8625 0.7401 0.9198; neighbours 6 O at 1.94–2.12 Å, 1 V at 2.78 Å
V ×1 at 0.1305 0.2682 0.0324; neighbours 6 O at 1.82–2.04 Å, 1 V at 2.78 Å
V ×1 at 0.8644 0.7264 0.6026; neighbours 6 O at 1.64–2.31 Å, 1 V at 2.72 Å
V ×1 at 0.1170 0.2311 0.4918; neighbours 5 O at 1.81–2.07 Å, 1 V at 2.72 Å
O ×1 at 0.2486 0.4652 0.6258; neighbours 3 V at 1.81–1.97 Å
O ×1 at 0.7414 0.4546 0.4236; neighbours 1 Mg at 1.91 Å, 3 V at 1.94–2.31 Å
O ×1 at 0.7618 0.5429 0.0774; neighbours 1 Mg at 1.93 Å, 3 V at 1.97–2.04 Å
O ×1 at 0.2380 0.4820 0.8910; neighbours 3 V at 1.86–1.96 Å
O ×1 at 0.9236 0.8578 0.7444; neighbours 2 V at 1.64–1.99 Å
O ×1 at 0.1012 0.1962 0.1967; neighbours 1 V at 1.82 Å, 2 Mg at 1.93 Å
O ×1 at 0.5100 0.0185 0.9767; neighbours 4 V at 1.98–2.12 Å
O ×1 at 0.4671 0.9508 0.5202; neighbours 4 V at 1.99–2.07 Å
Volume 153.7 Å³ per formula unit, formation energy −31.09 eV per formula unit